Relaxed crystal structures (computed, ±5 kJ/mol per atom)

### Al2Fe3F15
Space group P-1 (No. 2), 20 atoms in the conventional cell
Cell: a = 4.840 Å, b = 5.047 Å, c = 11.000 Å, α = 85.01 °, β = 79.62 °, γ = 73.58 °
Al ×2 at 0.5453 0.5772 0.1474; neighbours 6 F at 1.76–1.81 Å
Fe ×1 at 0.0000 0.0000 0.0000; neighbours 6 F at 1.88–2.00 Å
Fe ×2 at 0.9657 0.4159 0.3741; neighbours 5 F at 1.76–1.95 Å
F ×2 at 0.2930 0.9031 0.1149; neighbours 1 Al at 1.80 Å, 1 Fe at 2.00 Å
F ×2 at 0.2577 0.4139 0.4753; neighbours 2 Fe at 1.93–1.95 Å
F ×2 at 0.2160 0.7712 0.8608; neighbours 1 Al at 1.81 Å, 1 Fe at 1.95 Å
F ×2 at 0.2464 0.4576 0.2320; neighbours 1 Al at 1.80 Å, 1 Fe at 1.92 Å
F ×2 at 0.0417 0.9314 0.6241; neighbours 1 Fe at 1.76 Å
F ×2 at 0.1564 0.2880 0.9272; neighbours 1 Al at 1.80 Å, 1 Fe at 1.88 Å
F ×1 at 0.5000 0.5000 0.0000; neighbours 2 Al at 1.76 Å
F ×2 at 0.6494 0.6235 0.2900; neighbours 1 Al at 1.78 Å, 1 Fe at 1.93 Å
Volume 253.3 Å³ per formula unit, formation energy -5772 kJ/mol

---

### Hg2AlFe4O2F
Space group P1 (No. 1), 20 atoms in the conventional cell
Cell: a = 6.850 Å, b = 7.048 Å, c = 7.887 Å, α = 116.49 °, β = 114.44 °, γ = 90.03 °
Al ×1 at 0.4123 0.4012 0.8494; neighbours 1 F at 1.70 Å, 2 Fe at 2.57 Å, 3 Hg at 2.63–2.69 Å
Al ×1 at 0.9541 0.8510 0.7501; neighbours 1 F at 1.74 Å, 3 Fe at 2.53–2.60 Å, 3 Hg at 2.79 Å
Fe ×1 at 0.4247 0.0905 0.2308; neighbours 2 O at 1.96 Å, 1 F at 2.13 Å, 3 Fe at 2.52–2.70 Å, 1 Hg at 2.81 Å
Fe ×1 at 0.7871 0.0850 0.2201; neighbours 2 O at 1.94 Å, 5 Fe at 2.52–2.88 Å, 4 Hg at 2.88–3.28 Å
Fe ×1 at 0.1998 0.0416 0.4945; neighbours 2 O at 1.99–2.04 Å, 4 Fe at 2.53–2.88 Å, 1 Al at 2.58 Å, 3 Hg at 2.79–3.15 Å
Fe ×1 at 0.3665 0.6714 0.3930; neighbours 2 O at 1.89 Å, 1 F at 2.35 Å, 5 Fe at 2.54–2.77 Å, 1 Hg at 2.94 Å
Fe ×1 at 0.1993 0.4020 0.4937; neighbours 2 O at 1.99–2.04 Å, 4 Fe at 2.53–2.88 Å, 1 Al at 2.57 Å, 3 Hg at 2.80–3.17 Å
Fe ×1 at 0.0100 0.6847 0.4196; neighbours 2 O at 1.94 Å, 5 Fe at 2.53–2.58 Å, 1 Al at 2.53 Å, 1 Hg at 2.81 Å
Fe ×1 at 0.7073 0.4762 0.4275; neighbours 2 O at 1.98–2.01 Å, 4 Fe at 2.58–2.70 Å, 1 Al at 2.60 Å, 2 Hg at 2.76–2.80 Å
Fe ×1 at 0.7063 0.9003 0.4262; neighbours 2 O at 1.98–2.01 Å, 4 Fe at 2.58–2.70 Å, 1 Al at 2.59 Å, 2 Hg at 2.76–2.81 Å
Hg ×1 at 0.7033 0.1628 0.8177; neighbours 2 Al at 2.63–2.79 Å, 3 Fe at 2.81–3.28 Å, 3 Hg at 2.87–3.11 Å
Hg ×1 at 0.3891 0.8825 0.8186; neighbours 1 Al at 2.79 Å, 6 Fe at 2.81–3.05 Å, 2 Hg at 2.93 Å
Hg ×1 at 0.9708 0.3157 0.6837; neighbours 1 Al at 2.69 Å, 5 Fe at 2.76–2.91 Å, 2 Hg at 2.87 Å
Hg ×1 at 0.7069 0.6053 0.8191; neighbours 2 Al at 2.63–2.79 Å, 3 Fe at 2.80–3.28 Å, 3 Hg at 2.87–3.11 Å
O ×1 at 0.3929 0.9192 0.3607; neighbours 4 Fe at 1.89–2.01 Å
O ×1 at 0.8896 0.3753 0.2790; neighbours 4 Fe at 1.94–2.04 Å
O ×1 at 0.8901 0.8535 0.2789; neighbours 4 Fe at 1.94–2.04 Å
O ×1 at 0.3939 0.3917 0.3617; neighbours 4 Fe at 1.89–2.01 Å
F ×1 at 0.0790 0.9911 0.0286; neighbours 1 Al at 1.74 Å, 1 Fe at 2.13 Å
F ×1 at 0.4449 0.5265 0.1026; neighbours 1 Al at 1.70 Å, 1 Fe at 2.35 Å
Volume 151.1 Å³ per formula unit, formation energy -644 kJ/mol

---

### KAlFe2F2
Space group P4mm (No. 99), 6 atoms in the conventional cell
Cell: a = 2.979 Å, c = 9.431 Å
K ×1 at 0.0000 0.0000 0.4962; neighbours 8 F at 2.54–2.64 Å
Al ×1 at 0.5000 0.5000 0.8527; neighbours 1 F at 1.77 Å
Fe ×1 at 0.0000 0.0000 0.9984; neighbours 8 Fe at 2.50–2.98 Å
Fe ×1 at 0.5000 0.5000 0.1411; neighbours 1 F at 1.94 Å, 4 Fe at 2.50 Å
F ×1 at 0.5000 0.5000 0.6650; neighbours 1 Al at 1.77 Å, 4 K at 2.64 Å
F ×1 at 0.5000 0.5000 0.3465; neighbours 1 Fe at 1.94 Å, 4 K at 2.54 Å
Volume 83.7 Å³ per formula unit, formation energy -922 kJ/mol

---

### Na2AlFeF7
Space group C2/c (No. 15), 176 atoms in the conventional cell
Cell: a = 12.265 Å, b = 7.242 Å, c = 24.056 Å, β = 99.83 °
Na ×8 at 0.3736 0.4930 0.1210; neighbours 8 F at 2.15–2.72 Å
Na ×4 at 0.0000 0.5000 0.0000; neighbours 8 F at 2.17–2.63 Å
Na ×8 at 0.7518 0.4424 0.2525; neighbours 8 F at 2.27–2.89 Å
Na ×4 at 0.0000 0.8002 0.7500; neighbours 8 F at 2.34–2.92 Å
Na ×4 at 0.5000 0.5000 0.0000; neighbours 8 F at 2.37–2.83 Å
Na ×4 at 0.2500 0.7500 0.5000; neighbours 8 F at 2.40–2.90 Å
Al ×4 at 0.0000 0.7500 0.2500; neighbours 6 F at 1.78–1.81 Å
Al ×8 at 0.8729 0.2326 0.3745; neighbours 6 F at 1.79–1.82 Å
Al ×4 at 0.7500 0.2500 0.0000; neighbours 6 F at 1.78–1.84 Å
Fe ×8 at 0.1271 0.2651 0.6258; neighbours 6 F at 2.01–2.06 Å
Fe ×8 at 0.1212 0.5114 0.8716; neighbours 6 F at 2.02–2.05 Å
F ×8 at 0.4219 0.4274 0.2090; neighbours 1 Al at 1.79 Å, 3 Na at 2.15–2.47 Å
F ×8 at 0.9228 0.4341 0.7099; neighbours 1 Al at 1.81 Å, 1 Fe at 2.02 Å, 2 Na at 2.64–2.92 Å
F ×8 at 0.9915 0.2789 0.1408; neighbours 1 Al at 1.80 Å, 1 Fe at 2.04 Å, 2 Na at 2.52–2.67 Å
F ×8 at 0.1049 0.2523 0.7072; neighbours 1 Al at 1.78 Å, 1 Fe at 2.02 Å, 2 Na at 2.40–2.89 Å
F ×8 at 0.2365 0.6912 0.3891; neighbours 1 Al at 1.79 Å, 1 Fe at 2.03 Å, 2 Na at 2.56–2.68 Å
F ×8 at 0.6727 0.4546 0.9705; neighbours 1 Al at 1.84 Å, 3 Na at 2.21–2.40 Å
F ×8 at 0.8336 0.3996 0.0483; neighbours 1 Al at 1.78 Å, 1 Fe at 2.02 Å, 2 Na at 2.62–2.90 Å
F ×8 at 0.5785 0.4974 0.6079; neighbours 1 Al at 1.80 Å, 1 Fe at 2.05 Å, 2 Na at 2.59–2.61 Å
F ×8 at 0.8508 0.7171 0.4557; neighbours 1 Al at 1.78 Å, 1 Fe at 2.03 Å, 2 Na at 2.51–2.83 Å
F ×8 at 0.0307 0.6763 0.4083; neighbours 2 Fe at 2.01–2.05 Å, 2 Na at 2.63–2.72 Å
F ×8 at 0.7847 0.2949 0.1610; neighbours 2 Fe at 2.02–2.05 Å, 2 Na at 2.54–2.69 Å
F ×8 at 0.1672 0.1778 0.2000; neighbours 1 Al at 1.82 Å, 3 Na at 2.27–2.55 Å
F ×8 at 0.1735 0.5355 0.6426; neighbours 1 Al at 1.80 Å, 1 Fe at 2.06 Å, 2 Na at 2.54–2.60 Å
F ×8 at 0.0886 0.2825 0.0506; neighbours 1 Al at 1.82 Å, 3 Na at 2.17–2.53 Å
Volume 131.6 Å³ per formula unit, formation energy -3425 kJ/mol

---

### KMg3AlGe3O10F2
Space group P1 (No. 1), 20 atoms in the conventional cell
Cell: a = 5.375 Å, b = 5.377 Å, c = 10.436 Å, α = 80.14 °, β = 85.18 °, γ = 60.02 °
K ×1 at 0.0005 0.5061 0.9802; neighbours 9 O at 2.67–3.52 Å
Mg ×1 at 0.6605 0.6676 0.5087; neighbours 2 F at 2.00–2.07 Å, 4 O at 2.01–2.14 Å
Mg ×1 at 0.3335 0.3251 0.5082; neighbours 2 F at 2.00–2.07 Å, 4 O at 2.01–2.15 Å
Mg ×1 at 0.0031 0.0026 0.5081; neighbours 2 F at 2.00–2.05 Å, 4 O at 2.01–2.15 Å
Al ×1 at 0.3336 0.9080 0.7735; neighbours 4 O at 1.74–1.76 Å
Ge ×1 at 0.6662 0.2402 0.7776; neighbours 4 O at 1.72–1.78 Å
Ge ×1 at 0.6685 0.0895 0.2285; neighbours 4 O at 1.72–1.75 Å
Ge ×1 at 0.3348 0.7553 0.2284; neighbours 4 O at 1.72–1.75 Å
O ×1 at 0.4102 0.1444 0.8341; neighbours 1 Ge at 1.72 Å, 1 Al at 1.74 Å, 2 K at 2.67–3.51 Å
O ×1 at 0.5902 0.5544 0.8338; neighbours 1 Ge at 1.72 Å, 1 Al at 1.74 Å, 2 K at 2.67–3.51 Å
O ×1 at 0.5837 0.8620 0.1636; neighbours 2 Ge at 1.75 Å, 1 K at 2.93 Å
O ×1 at 0.4195 0.4443 0.1624; neighbours 2 Ge at 1.75 Å, 1 K at 2.92 Å
O ×1 at 0.3342 0.9653 0.6027; neighbours 1 Al at 1.76 Å, 3 Mg at 2.01 Å
O ×1 at 0.6644 0.2989 0.6050; neighbours 1 Ge at 1.78 Å, 3 Mg at 2.05 Å
O ×1 at 0.6682 0.0365 0.3957; neighbours 1 Ge at 1.72 Å, 3 Mg at 2.12–2.15 Å
O ×1 at 0.3334 0.6993 0.3956; neighbours 1 Ge at 1.72 Å, 3 Mg at 2.12–2.15 Å
O ×1 at 0.9999 0.9649 0.8333; neighbours 1 Ge at 1.72 Å, 1 Al at 1.74 Å, 2 K at 2.67–3.52 Å
O ×1 at 0.0015 0.0264 0.1627; neighbours 2 Ge at 1.75 Å, 1 K at 2.93 Å
F ×1 at 0.9998 0.6397 0.5900; neighbours 3 Mg at 2.00 Å
F ×1 at 0.9942 0.3695 0.4079; neighbours 3 Mg at 2.05–2.07 Å
Volume 257.4 Å³ per formula unit, formation energy -5355 kJ/mol

---

### KAlH6O2F6
Space group Pa-3 (No. 205), 64 atoms in the conventional cell
Cell: a = 8.557 Å
K ×4 at 0.5000 0.5000 0.0000; neighbours 6 F at 2.68 Å, 2 O at 2.88 Å
Al ×4 at 0.5000 0.0000 0.0000; neighbours 6 F at 1.81 Å
H ×24 at 0.3616 0.7987 0.2008; neighbours 1 O at 1.01 Å
O ×8 at 0.3056 0.6944 0.1944; neighbours 3 H at 1.01 Å, 1 K at 2.88 Å
F ×24 at 0.4519 0.9410 0.1968; neighbours 1 Al at 1.81 Å, 1 K at 2.68 Å
Volume 156.6 Å³ per formula unit, formation energy -3484 kJ/mol